Relaxed crystal structures (calculated, ±1.2 kcal/mol per atom)

BiS
Space group P2/m (No. 10), 20 atoms in the conventional cell
Cell: a = 5.803 Å, b = 15.210 Å, c = 5.870 Å, β = 99.35 °
Bi ×4 at 0.2312 0.1008 0.7403; neighbours 5 S at 2.82–3.23 Å
Bi ×4 at 0.2737 0.3004 0.2536; neighbours 6 S at 2.76–3.11 Å
Bi ×2 at 0.2295 0.5000 0.7492; neighbours 6 S at 2.81–3.08 Å
S ×4 at 0.2740 0.1194 0.2238; neighbours 5 Bi at 2.76–3.09 Å
S ×4 at 0.2341 0.3128 0.7741; neighbours 6 Bi at 2.79–3.23 Å
S ×2 at 0.2655 0.5000 0.2317; neighbours 6 Bi at 2.81–3.08 Å
Volume 51.1 Å³ per formula unit, formation energy -8 kcal/mol

LiV2OF5
Space group P1 (No. 1), 27 atoms in the conventional cell
Cell: a = 5.030 Å, b = 5.364 Å, c = 11.566 Å, α = 98.27 °, β = 102.25 °, γ = 90.56 °
Li ×1 at 0.4113 0.9970 0.8526; neighbours 4 F at 1.91–2.32 Å, 2 O at 1.97–2.45 Å
Li ×1 at 0.7350 0.1807 0.4803; neighbours 3 F at 1.84–2.26 Å, 1 O at 1.95 Å
Li ×1 at 0.6035 0.1656 0.1871; neighbours 4 F at 1.89–2.35 Å, 2 O at 1.94–2.39 Å
V ×1 at 0.3219 0.3281 0.6686; neighbours 1 O at 1.82 Å, 5 F at 1.91–2.03 Å
V ×1 at 0.1801 0.1771 0.3351; neighbours 1 O at 1.82 Å, 5 F at 1.92–2.06 Å
V ×1 at 0.6495 0.6506 0.3361; neighbours 1 O at 1.82 Å, 5 F at 1.95–2.06 Å
V ×1 at 0.8493 0.8496 0.6708; neighbours 1 O at 1.82 Å, 5 F at 1.95–2.02 Å
V ×1 at 0.5210 0.4840 0.0013; neighbours 1 O at 1.85 Å, 5 F at 1.94–2.05 Å
V ×1 at 0.9862 0.0049 0.0033; neighbours 1 O at 1.83 Å, 5 F at 1.90–2.09 Å
O ×1 at 0.1559 0.0546 0.7049; neighbours 2 V at 1.82 Å, 1 Li at 1.97 Å
O ×1 at 0.4980 0.3658 0.3692; neighbours 2 V at 1.82 Å, 2 Li at 1.95–2.39 Å
O ×1 at 0.7104 0.2023 0.0385; neighbours 2 V at 1.83–1.85 Å, 2 Li at 1.94–2.45 Å
F ×1 at 0.1855 0.2615 0.9516; neighbours 2 V at 1.93–1.99 Å, 1 Li at 2.17 Å
F ×1 at 0.0601 0.5594 0.7117; neighbours 2 V at 1.91–1.95 Å
F ×1 at 0.3005 0.7882 0.9573; neighbours 1 Li at 1.92 Å, 2 V at 2.05–2.09 Å
F ×1 at 0.1002 0.2641 0.4978; neighbours 1 Li at 1.85 Å, 2 V at 2.00–2.03 Å
F ×1 at 0.2299 0.0816 0.1671; neighbours 1 Li at 1.89 Å, 2 V at 2.01 Å
F ×1 at 0.5437 0.4024 0.8349; neighbours 2 V at 1.94–1.99 Å, 1 Li at 2.32 Å
F ×1 at 0.5188 0.6206 0.6297; neighbours 2 V at 1.99 Å
F ×1 at 0.3639 0.8795 0.3771; neighbours 2 V at 1.92–1.99 Å
F ×1 at 0.6199 0.1365 0.6173; neighbours 1 Li at 1.84 Å, 2 V at 1.97–2.02 Å
F ×1 at 0.4707 0.5780 0.1662; neighbours 2 V at 1.96 Å, 1 Li at 2.35 Å
F ×1 at 0.7683 0.9144 0.8327; neighbours 1 Li at 1.91 Å, 2 V at 1.98–2.03 Å
F ×1 at 0.8533 0.7803 0.4969; neighbours 2 V at 1.95–2.00 Å, 1 Li at 2.26 Å
F ×1 at 0.8194 0.9664 0.2937; neighbours 1 Li at 1.92 Å, 2 V at 2.06 Å
F ×1 at 0.8505 0.7049 0.0443; neighbours 2 V at 1.90–1.96 Å
F ×1 at 0.9384 0.4368 0.2847; neighbours 2 V at 1.93–2.00 Å, 1 Li at 2.21 Å
Volume 100.5 Å³ per formula unit, formation energy -626 kcal/mol

NiGd2O4
Space group I4/mmm (No. 139), 14 atoms in the conventional cell
Cell: a = 3.764 Å, c = 11.916 Å
Gd ×4 at 0.0000 0.0000 0.3642; neighbours 9 O at 2.20–2.71 Å
Ni ×2 at 0.0000 0.0000 0.0000; neighbours 6 O at 1.88–2.14 Å
O ×4 at 0.0000 0.0000 0.1796; neighbours 1 Ni at 2.14 Å, 5 Gd at 2.20–2.71 Å
O ×4 at 0.5000 0.0000 0.5000; neighbours 2 Ni at 1.88 Å, 4 Gd at 2.48 Å
Volume 84.4 Å³ per formula unit, formation energy -476 kcal/mol

Li3InCl6
Space group C2 (No. 5), 120 atoms in the conventional cell
Cell: a = 6.323 Å, b = 10.909 Å, c = 35.294 Å, β = 90.54 °
Li ×4 at 0.3424 0.6629 0.0832; neighbours 6 Cl at 2.47–2.67 Å
Li ×4 at 0.8312 0.8336 0.0833; neighbours 6 Cl at 2.48–2.67 Å
Li ×4 at 0.3559 0.9921 0.0834; neighbours 6 Cl at 2.48–2.71 Å
Li ×4 at 0.5139 0.8432 0.2504; neighbours 6 Cl at 2.48–2.71 Å
Li ×4 at 0.5127 0.1608 0.2499; neighbours 6 Cl at 2.48–2.66 Å
Li ×4 at 0.0158 0.0016 0.2495; neighbours 6 Cl at 2.47–2.73 Å
Li ×4 at 0.1707 0.8428 0.4166; neighbours 6 Cl at 2.48–2.67 Å
Li ×4 at 0.1705 0.1610 0.4166; neighbours 6 Cl at 2.48–2.67 Å
Li ×4 at 0.6703 0.0019 0.4167; neighbours 6 Cl at 2.47–2.70 Å
In ×2 at 0.5000 0.8276 0.0000; neighbours 6 Cl at 2.49–2.51 Å
In ×4 at 0.6811 0.0001 0.1666; neighbours 6 Cl at 2.49–2.51 Å
In ×4 at 0.3416 0.0019 0.3333; neighbours 6 Cl at 2.49–2.51 Å
In ×2 at 0.5000 0.5018 0.5000; neighbours 6 Cl at 2.49–2.51 Å
Cl ×4 at 0.6664 0.9881 0.0409; neighbours 3 Li at 2.48–2.66 Å, 1 In at 2.49 Å
Cl ×4 at 0.1902 0.8294 0.0441; neighbours 3 Li at 2.47–2.67 Å, 1 In at 2.51 Å
Cl ×4 at 0.6634 0.6714 0.0433; neighbours 3 Li at 2.48–2.70 Å, 1 In at 2.50 Å
Cl ×4 at 0.5201 0.1557 0.1225; neighbours 3 Li at 2.48–2.66 Å, 1 In at 2.51 Å
Cl ×4 at 0.5211 0.8374 0.1258; neighbours 3 Li at 2.48–2.67 Å, 1 In at 2.49 Å
Cl ×4 at 0.9931 0.9974 0.1234; neighbours 3 Li at 2.48–2.71 Å, 1 In at 2.51 Å
Cl ×4 at 0.3611 0.0018 0.2075; neighbours 3 Li at 2.48–2.65 Å, 1 In at 2.50 Å
Cl ×4 at 0.8356 0.1589 0.2100; neighbours 3 Li at 2.48–2.71 Å, 1 In at 2.50 Å
Cl ×4 at 0.8373 0.8434 0.2109; neighbours 3 Li at 2.47–2.66 Å, 1 In at 2.51 Å
Cl ×4 at 0.1897 0.8430 0.2893; neighbours 3 Li at 2.48–2.66 Å, 1 In at 2.51 Å
Cl ×4 at 0.1885 0.1604 0.2892; neighbours 3 Li at 2.47–2.65 Å, 1 In at 2.51 Å
Cl ×4 at 0.6623 0.0024 0.2931; neighbours 3 Li at 2.48–2.73 Å, 1 In at 2.49 Å
Cl ×4 at 0.0211 0.0019 0.3736; neighbours 1 In at 2.49 Å, 3 Li at 2.49–2.70 Å
Cl ×4 at 0.4939 0.1604 0.3774; neighbours 3 Li at 2.48–2.66 Å, 1 In at 2.51 Å
Cl ×4 at 0.4941 0.8435 0.3774; neighbours 3 Li at 2.47–2.66 Å, 1 In at 2.51 Å
Cl ×4 at 0.3475 0.6603 0.4559; neighbours 3 Li at 2.48–2.67 Å, 1 In at 2.51 Å
Cl ×4 at 0.3475 0.3434 0.4559; neighbours 3 Li at 2.48–2.67 Å, 1 In at 2.51 Å
Cl ×4 at 0.3204 0.0018 0.4597; neighbours 1 In at 2.49 Å, 3 Li at 2.49–2.69 Å
Volume 202.9 Å³ per formula unit, formation energy -415 kcal/mol

Na7In2Ta2Si5PO24
Space group P1 (No. 1), 123 atoms in the conventional cell
Cell: a = 9.016 Å, b = 9.016 Å, c = 21.797 Å, α = 89.85 °, β = 89.48 °, γ = 60.03 °
Na: neighbours 6 to 8 O at 2.22–3.05 Å
Ta: neighbours 6 O at 1.89–2.15 Å
In: neighbours 6 O at 2.02–2.23 Å
Si: neighbours 4 O at 1.58–1.70 Å
P: neighbours 4 O at 1.49–1.57 Å
O: neighbours 0 to 1 Si at 1.58–1.70 Å, 0 to 1 In at 2.02–2.23 Å, 0 to 3 Na at 2.22–3.05 Å, 0 to 1 Ta at 1.89–2.15 Å, 0 to 1 P at 1.49–1.57 Å
Volume 511.6 Å³ per formula unit, formation energy -2564 kcal/mol

Sc2Co21B6
Space group Fm-3m (No. 225), 116 atoms in the conventional cell
Cell: a = 10.538 Å
Sc ×8 at 0.7500 0.2500 0.2500; neighbours 16 Co at 2.48–2.90 Å
Co ×4 at 0.5000 0.5000 0.0000; neighbours 12 Co at 2.52 Å
Co ×32 at 0.8857 0.8857 0.6143; neighbours 3 B at 2.07 Å, 12 Co at 2.41–3.41 Å, 1 Sc at 2.48 Å
Co ×48 at 0.6693 0.6693 0.0000; neighbours 2 B at 2.10 Å, 10 Co at 2.40–2.64 Å, 2 Sc at 2.90 Å
B ×24 at 0.0000 0.0000 0.7264; neighbours 8 Co at 2.07–2.10 Å
Volume 292.5 Å³ per formula unit, formation energy -160 kcal/mol

---

Mixtures of solids and their lowest-energy products at 0 K

Bi2S3 + ZnS: no products of lower energy found
2 AgBr + Ba → 2 Ag + BaBr2   -5.80 ± 0.1 eV
WF6 + Pt: no products of lower energy found
GeI4 + SbI3: no products of lower energy found
6 PtS + 11 Ni → 2 NiPt3 + 3 Ni3S2   -2.83 ± 0.8 eV
PuF4 + Pd: no products of lower energy found

---

Bi2S3 + Sc2S3: no products of lower energy found
Er2S3 + Ni: no products of lower energy found
Sm2Te3 + La ⟶ LaTe + 2 SmTe   -262 ± 20 kJ/mol
BaSe + Th: no products of lower energy found
Sc2O3 + Cs: no products of lower energy found
DyBr3 + NbBr5: no products of lower energy found
OsTe2 + PbTe: no products of lower energy found
Mg3N2 + HoN: no products of lower energy found
MgTe + La2Te3: no products of lower energy found
MnI2 + Fe: no products of lower energy found

---

2 Bi2S3 + 3 Ti → 4 Bi + 3 TiS2   -225 ± 10 kcal/mol
CsCl + Zn: no products of lower energy found
BiF3 + AlF3: no products of lower energy found
PmCl3 + AuCl3: no products of lower energy found
IrSe2 + 4 Rb → Ir + 2 Rb2Se   -146 ± 6 kcal/mol
ThF4 + IrF3: no products of lower energy found